Crystal structures (computed, ±1.2 kcal/mol per atom)

### K3WHS4O
Space group Pmn2_1 (No. 31), 20 atoms in the conventional cell
Cell: a = 9.488 Å, b = 6.329 Å, c = 8.064 Å
K ×4 at 0.2713 0.8941 0.7441; neighbours 1 O at 2.79 Å, 7 S at 3.20–3.73 Å
K ×2 at 0.0000 0.5000 0.4989; neighbours 1 O at 2.70 Å, 6 S at 3.15–3.39 Å
H ×2 at 0.0000 0.0936 0.6722; neighbours 1 S at 1.34 Å
W ×2 at 0.0000 0.4981 0.9883; neighbours 1 O at 1.75 Å, 3 S at 2.21 Å
S ×4 at 0.1887 0.4015 0.8472; neighbours 1 W at 2.21 Å, 5 K at 3.26–3.73 Å
S ×2 at 0.0000 0.8442 0.0207; neighbours 1 W at 2.21 Å, 4 K at 3.27–3.42 Å
S ×2 at 0.0000 0.9971 0.5237; neighbours 1 H at 1.34 Å, 6 K at 3.15–3.20 Å
O ×2 at 0.0000 0.3696 0.1802; neighbours 1 W at 1.75 Å, 3 K at 2.70–2.79 Å
Volume 242.1 Å³ per formula unit, formation energy -289 kcal/mol

### Al2Se3
Space group Cc (No. 9), 20 atoms in the conventional cell
Cell: a = 11.622 Å, b = 6.680 Å, c = 7.325 Å, β = 121.14 °
Al ×4 at 0.9582 0.4034 0.8721; neighbours 4 Se at 2.30–2.43 Å
Al ×4 at 0.7997 0.9329 0.8833; neighbours 4 Se at 2.31–2.44 Å
Se ×4 at 0.5059 0.5845 0.0111; neighbours 2 Al at 2.30 Å
Se ×4 at 0.8246 0.5823 0.9868; neighbours 3 Al at 2.42 Å
Se ×4 at 0.6618 0.0958 0.9967; neighbours 3 Al at 2.41–2.44 Å
Volume 121.7 Å³ per formula unit, formation energy -122 kcal/mol

### Li2Ni3WO8
Space group C2/m (No. 12), 28 atoms in the conventional cell
Cell: a = 10.057 Å, b = 5.866 Å, c = 5.956 Å, β = 126.07 °
Li ×4 at 0.3792 0.5000 0.6032; neighbours 4 O at 1.94–1.99 Å
Ni ×4 at 0.7500 0.7500 0.0000; neighbours 6 O at 1.88–2.17 Å
Ni ×2 at 0.0000 0.5000 0.0000; neighbours 6 O at 2.00–2.08 Å
W ×2 at 0.5000 0.0000 0.5000; neighbours 6 O at 1.87–1.95 Å
O ×4 at 0.2426 0.5000 0.1891; neighbours 3 Ni at 1.88–2.00 Å, 1 Li at 1.99 Å
O ×8 at 0.5172 0.7699 0.7515; neighbours 2 Ni at 1.90–2.08 Å, 1 Li at 1.94 Å, 1 W at 1.95 Å
O ×4 at 0.2302 0.5000 0.7126; neighbours 1 W at 1.87 Å, 1 Li at 1.95 Å, 2 Ni at 2.17 Å
Volume 142.0 Å³ per formula unit, formation energy -539 kcal/mol

### Rb2Cd2S3O12
Space group P2_1 (No. 4), 76 atoms in the conventional cell
Cell: a = 10.272 Å, b = 10.421 Å, c = 10.406 Å, β = 91.27 °
Rb ×2 at 0.3139 0.0583 0.0479; neighbours 10 O at 2.80–3.63 Å
Rb ×2 at 0.8090 0.1997 0.4023; neighbours 11 O at 2.67–3.72 Å
Rb ×2 at 0.9249 0.7884 0.1869; neighbours 14 O at 2.97–3.72 Å
Rb ×2 at 0.4531 0.3961 0.2875; neighbours 14 O at 2.66–3.74 Å
Cd ×2 at 0.6751 0.1903 0.0737; neighbours 6 O at 2.21–2.41 Å
Cd ×2 at 0.1667 0.0086 0.4153; neighbours 5 O at 2.18–2.29 Å
Cd ×2 at 0.0744 0.4350 0.1477; neighbours 6 O at 2.22–2.33 Å
Cd ×2 at 0.5782 0.7677 0.3386; neighbours 6 O at 2.23–2.32 Å
S ×2 at 0.1197 0.3197 0.4732; neighbours 4 O at 1.47–1.49 Å
S ×2 at 0.9866 0.1170 0.1329; neighbours 3 O at 1.51–1.53 Å
S ×2 at 0.4729 0.0883 0.3665; neighbours 4 O at 1.47–1.49 Å
S ×2 at 0.2582 0.7312 0.2261; neighbours 4 O at 1.46 Å
S ×2 at 0.3750 0.3794 0.9793; neighbours 4 O at 1.46–1.48 Å
S ×2 at 0.2385 0.9912 0.7302; neighbours 4 O at 1.46–1.48 Å
O ×2 at 0.3355 0.0951 0.3179; neighbours 1 S at 1.49 Å, 1 Cd at 2.22 Å, 2 Rb at 2.84–3.38 Å
O ×2 at 0.2725 0.9581 0.5964; neighbours 1 S at 1.48 Å, 1 Cd at 2.22 Å, 2 Rb at 2.82–3.11 Å
O ×2 at 0.0691 0.1859 0.4708; neighbours 1 S at 1.49 Å, 1 Cd at 2.18 Å, 2 Rb at 2.75–3.72 Å
O ×2 at 0.3875 0.6874 0.2709; neighbours 1 S at 1.47 Å, 1 Cd at 2.23 Å, 1 Rb at 3.11 Å
O ×2 at 0.4153 0.5117 0.0143; neighbours 1 S at 1.48 Å, 1 Cd at 2.26 Å, 2 Rb at 2.91–3.10 Å
O ×2 at 0.2687 0.7987 0.1021; neighbours 1 S at 1.48 Å, 1 Cd at 2.24 Å, 2 Rb at 2.80–3.66 Å
O ×2 at 0.3562 0.3683 0.8401; neighbours 1 S at 1.46 Å, 1 Cd at 2.25 Å, 1 Rb at 3.01 Å
O ×2 at 0.8435 0.0867 0.1584; neighbours 1 S at 1.53 Å, 1 Cd at 2.21 Å, 2 Rb at 2.83–3.23 Å
O ×2 at 0.9015 0.5140 0.2612; neighbours 1 S at 1.46 Å, 1 Cd at 2.31 Å, 2 Rb at 2.97–3.72 Å
O ×2 at 0.2966 0.5323 0.4357; neighbours 2 Rb at 2.66 Å
O ×2 at 0.2808 0.8844 0.8135; neighbours 1 S at 1.47 Å, 1 Cd at 2.38 Å, 3 Rb at 2.95–3.08 Å
O ×2 at 0.1552 0.3575 0.3427; neighbours 1 S at 1.47 Å, 1 Cd at 2.32 Å, 1 Rb at 3.15 Å
O ×2 at 0.5575 0.1297 0.2626; neighbours 1 S at 1.47 Å, 1 Cd at 2.41 Å, 3 Rb at 2.99–3.40 Å
O ×2 at 0.9852 0.2523 0.0800; neighbours 1 S at 1.51 Å, 1 Cd at 2.22 Å, 1 Rb at 2.97 Å
O ×2 at 0.5024 0.9574 0.4100; neighbours 1 S at 1.47 Å, 1 Cd at 2.26 Å, 1 Rb at 3.23 Å
O ×2 at 0.4910 0.1783 0.4747; neighbours 1 S at 1.47 Å, 1 Cd at 2.28 Å, 2 Rb at 3.01–3.38 Å
O ×2 at 0.2335 0.3269 0.5607; neighbours 1 S at 1.47 Å, 1 Cd at 2.27 Å, 2 Rb at 3.15–3.74 Å
O ×2 at 0.1719 0.6201 0.2116; neighbours 1 S at 1.46 Å, 1 Cd at 2.27 Å, 1 Rb at 3.09 Å
O ×2 at 0.0170 0.4026 0.5236; neighbours 1 S at 1.47 Å, 1 Cd at 2.29 Å, 3 Rb at 3.24–3.65 Å
O ×2 at 0.4753 0.2898 0.0278; neighbours 1 S at 1.47 Å, 1 Cd at 2.34 Å, 3 Rb at 2.93–3.63 Å
O ×2 at 0.2004 0.8196 0.3201; neighbours 1 S at 1.48 Å, 1 Cd at 2.24 Å, 2 Rb at 3.14 Å
O ×2 at 0.0250 0.0304 0.0226; neighbours 1 S at 1.52 Å, 1 Cd at 2.26 Å, 3 Rb at 2.99–3.51 Å
O ×2 at 0.3109 0.1080 0.7687; neighbours 1 S at 1.48 Å, 1 Cd at 2.32 Å, 3 Rb at 2.95–3.34 Å
O ×2 at 0.2519 0.3476 0.0433; neighbours 1 S at 1.48 Å, 1 Cd at 2.33 Å, 3 Rb at 3.04–3.28 Å
Volume 278.4 Å³ per formula unit, formation energy -732 kcal/mol